## Crystal structures of LiCdPO4 (computed, ±5 kJ/mol)

a) Pnma, 79.4 Å³ per formula unit, energy above the lowest 0.1 kJ/mol; a = 10.671 Å, b = 6.252 Å, c = 4.760 Å
   Li (0.500, 0.000, 0.000): 6 O at 2.09–2.28 Å
   Cd (0.283, 0.250, 0.545): 6 O at 2.21–2.35 Å
   P (0.587, 0.250, 0.396): 4 O at 1.52–1.55 Å
   O (0.345, 0.554, 0.735): 1 P at 1.55 Å, 1 Li at 2.10 Å, 2 Cd at 2.21–2.35 Å
   O (0.091, 0.250, 0.785): 1 P at 1.52 Å, 2 Li at 2.28 Å, 1 Cd at 2.35 Å
   O (0.954, 0.250, 0.228): 1 P at 1.54 Å, 2 Li at 2.09 Å, 1 Cd at 2.24 Å

b) Pna2_1, 79.6 Å³ per formula unit, energy above the lowest 0.0 kJ/mol; a = 10.670 Å, b = 4.771 Å, c = 6.252 Å
   Li (0.995, 0.523, 0.013): 6 O at 2.08–2.48 Å
   Cd (0.217, 0.954, 0.251): 6 O at 2.21–2.36 Å
   P (0.588, 0.606, 0.748): 4 O at 1.52–1.55 Å
   O (0.546, 0.272, 0.250): 1 P at 1.54 Å, 2 Li at 2.08–2.11 Å, 1 Cd at 2.25 Å
   O (0.592, 0.288, 0.743): 1 P at 1.52 Å, 2 Li at 2.12–2.48 Å, 1 Cd at 2.35 Å
   O (0.845, 0.234, 0.446): 1 P at 1.55 Å, 1 Li at 2.11 Å, 2 Cd at 2.21–2.36 Å
   O (0.345, 0.258, 0.053): 1 P at 1.55 Å, 1 Li at 2.10 Å, 2 Cd at 2.21–2.35 Å

## Crystal structures of LiCeSn (±0.5 kcal/mol)

a) F-43m, 75.5 Å³ per formula unit, relative energy 11.6 kcal/mol
   Li: 4 Sn at 2.90 Å, 4 Ce at 2.90 Å
   Ce: 4 Li at 2.90 Å, 6 Sn at 3.35 Å, 12 Ce at 4.74 Å
   Sn: 4 Li at 2.90 Å, 6 Ce at 3.35 Å

b) P6_3mc, 75.7 Å³ per formula unit, relative energy 0.0 kcal/mol
   Li: 3 Sn at 2.74–2.78 Å, 6 Ce at 3.19–3.54 Å
   Li: 4 Sn at 2.76–3.21 Å, 6 Ce at 3.25–3.55 Å
   Ce: 6 Li at 3.19–3.54 Å, 6 Sn at 3.26–3.46 Å, 8 Ce at 3.89–4.75 Å
   Ce: 6 Li at 3.25–3.55 Å, 6 Sn at 3.30–3.43 Å, 8 Ce at 3.91–5.07 Å
   Sn: 3 Li at 2.76–2.78 Å, 6 Ce at 3.26–3.46 Å
   Sn: 4 Li at 2.74–3.21 Å, 6 Ce at 3.30–3.43 Å